# Relaxed crystal structures (calculated, ±5 kJ/mol per atom)

### Na6MgSn3Si2P4O24
Space group P1 (No. 1), 40 atoms in the conventional cell
Cell: a = 8.833 Å, b = 8.835 Å, c = 8.846 Å, α = 119.51 °, β = 90.30 °, γ = 119.93 °
Na ×1 at 0.0008 0.4955 0.9994
Na ×1 at 0.5142 0.5100 0.5181
Na ×1 at 0.3862 0.9763 0.2376
Na ×1 at 0.6245 0.0120 0.7653
Na ×1 at 0.2709 0.3938 0.7776
Na ×1 at 0.7432 0.6380 0.2170
Mg ×1 at 0.6467 0.7950 0.9426
Si ×1 at 0.4496 0.6987 0.2455
Si ×1 at 0.5480 0.2947 0.7471
Sn ×1 at 0.1400 0.7917 0.4403
Sn ×1 at 0.3551 0.2019 0.0587
Sn ×1 at 0.8567 0.2044 0.5559
P ×1 at 0.0495 0.0149 0.2607
P ×1 at 0.9504 0.9870 0.7355
P ×1 at 0.7505 0.2879 0.2367
P ×1 at 0.2412 0.7080 0.7587
O ×1 at 0.2600 0.6804 0.2721
O ×1 at 0.5764 0.2922 0.2519
O ×1 at 0.7340 0.2992 0.7326
O ×1 at 0.4089 0.7031 0.7402
O ×1 at 0.0492 0.1583 0.4542
O ×1 at 0.8714 0.8954 0.1165
O ×1 at 0.9584 0.8542 0.5440
O ×1 at 0.1343 0.1080 0.8824
O ×1 at 0.8990 0.4924 0.2522
O ×1 at 0.4445 0.5040 0.2293
O ×1 at 0.0889 0.5110 0.7498
O ×1 at 0.5588 0.4893 0.7704
O ×1 at 0.8092 0.2930 0.4031
O ×1 at 0.4663 0.7120 0.0730
O ×1 at 0.1678 0.7150 0.6085
O ×1 at 0.5253 0.2742 0.9227
O ×1 at 0.7086 0.0972 0.0573
O ×1 at 0.6354 0.9065 0.4275
O ×1 at 0.2845 0.9018 0.9479
O ×1 at 0.3690 0.0800 0.5649
O ×1 at 0.0692 0.8448 0.2527
O ×1 at 0.2278 0.1620 0.2425
O ×1 at 0.9468 0.1677 0.7490
O ×1 at 0.7788 0.8484 0.7586
Volume 490.9 Å³ per formula unit, formation energy -9757 kJ/mol

### MgXe2As2F18
Space group P2_1/c (No. 14), 92 atoms in the conventional cell
Cell: a = 12.866 Å, b = 8.472 Å, c = 16.460 Å, β = 128.48 °
Mg ×4 at 0.7410 0.9604 0.1358
As ×4 at 0.9736 0.6886 0.1679
As ×4 at 0.5079 0.2637 0.6088
Xe ×4 at 0.2008 0.1416 0.1653
Xe ×4 at 0.7164 0.2979 0.9510
F ×4 at 0.9908 0.2740 0.7153
F ×4 at 0.8505 0.8378 0.1110
F ×4 at 0.3650 0.9063 0.8402
F ×4 at 0.0984 0.9581 0.7277
F ×4 at 0.6202 0.6342 0.9472
F ×4 at 0.7025 0.4493 0.8612
F ×4 at 0.2617 0.2085 0.7869
F ×4 at 0.4746 0.6952 0.1343
F ×4 at 0.4314 0.3907 0.6369
F ×4 at 0.5940 0.1777 0.7282
F ×4 at 0.9358 0.6516 0.0509
F ×4 at 0.9044 0.1916 0.5234
F ×4 at 0.2699 0.6268 0.4517
F ×4 at 0.4126 0.8490 0.4226
F ×4 at 0.0880 0.8248 0.1939
F ×4 at 0.5734 0.8628 0.0115
F ×4 at 0.1481 0.9994 0.0529
F ×4 at 0.1400 0.4486 0.8575
Volume 351.1 Å³ per formula unit, formation energy -4189 kJ/mol

### LiMnP3O9
Space group Pbcm (No. 57), 56 atoms in the conventional cell
Cell: a = 5.187 Å, b = 11.947 Å, c = 11.538 Å
Li ×4 at 0.0000 0.0000 0.0000
Mn ×4 at 0.9538 0.9127 0.2500
P ×4 at 0.2360 0.2500 0.0000
P ×8 at 0.5351 0.9343 0.6328
O ×8 at 0.0931 0.2938 0.1017
O ×8 at 0.2763 0.5129 0.1239
O ×8 at 0.2356 0.9905 0.1282
O ×4 at 0.4524 0.1359 0.2500
O ×8 at 0.4469 0.3400 0.5396
Volume 178.7 Å³ per formula unit, formation energy -3305 kJ/mol

### CoAs2O4
Space group P4_2/mbc (No. 135), 28 atoms in the conventional cell
Cell: a = 8.323 Å, c = 5.589 Å
Co ×4 at 0.5000 0.0000 0.2500
As ×8 at 0.1720 0.1873 0.0000
O ×8 at 0.3171 0.1829 0.2500
O ×8 at 0.6418 0.1072 0.0000
Volume 96.8 Å³ per formula unit, formation energy -932 kJ/mol

### Li5Mn2C2P2O14
Space group P2_1/m (No. 11), 50 atoms in the conventional cell
Cell: a = 9.376 Å, b = 6.333 Å, c = 9.864 Å, β = 117.22 °
Li ×2 at 0.6076 0.2500 0.1923
Li ×4 at 0.7413 0.0172 0.0035
Li ×4 at 0.7465 0.4924 0.5015
Mn ×2 at 0.8399 0.7500 0.8288
Mn ×2 at 0.8544 0.7500 0.3113
P ×2 at 0.9019 0.2500 0.8231
P ×2 at 0.9177 0.2500 0.3186
C ×2 at 0.5468 0.7500 0.1197
C ×2 at 0.5483 0.7500 0.6417
O ×2 at 0.5814 0.7500 0.7827
O ×2 at 0.5791 0.7500 0.2579
O ×2 at 0.5987 0.2500 0.9909
O ×2 at 0.6635 0.7500 0.0817
O ×2 at 0.5915 0.2500 0.4650
O ×2 at 0.6755 0.7500 0.6160
O ×4 at 0.8146 0.0546 0.8391
O ×4 at 0.8142 0.0638 0.3202
O ×2 at 0.9231 0.7500 0.0475
O ×2 at 0.9345 0.2500 0.1697
O ×2 at 0.9142 0.7500 0.5477
O ×2 at 0.9105 0.2500 0.6719
Volume 260.4 Å³ per formula unit, formation energy -5462 kJ/mol

### Ag2O
Space group Ibam (No. 72), 24 atoms in the conventional cell
Cell: a = 6.408 Å, b = 9.766 Å, c = 6.219 Å
Ag ×8 at 0.7500 0.2500 0.7500
Ag ×4 at 0.0000 0.5000 0.0000
Ag ×4 at 0.0000 0.0000 0.7500
O ×8 at 0.7235 0.3896 0.5000
Volume 48.7 Å³ per formula unit, formation energy -29 kJ/mol

### Tl2Ba2Zn3Ti4O12
Space group Cm (No. 8), 46 atoms in the conventional cell
Cell: a = 43.322 Å, b = 3.962 Å, c = 3.811 Å, β = 94.65 °
Ba ×2 at 0.1664 0.0000 0.9212
Ba ×2 at 0.3202 0.5000 0.0652
Ti ×2 at 0.0281 0.5000 0.6117
Ti ×2 at 0.3831 0.0000 0.6193
Ti ×2 at 0.1084 0.5000 0.3730
Ti ×2 at 0.4724 0.0000 0.2252
Tl ×2 at 0.2257 0.5000 0.2248
Tl ×2 at 0.2618 0.0000 0.7904
Zn ×2 at 0.0810 0.0000 0.8640
Zn ×2 at 0.4141 0.5000 0.1442
Zn ×2 at 0.0128 0.0000 0.1655
O ×2 at 0.3926 0.5000 0.6283
O ×2 at 0.0367 0.0000 0.7476
O ×2 at 0.2099 0.0000 0.5236
O ×2 at 0.4820 0.0000 0.7367
O ×2 at 0.2809 0.5000 0.4959
O ×2 at 0.1022 0.5000 0.8649
O ×2 at 0.1030 0.0000 0.3696
O ×2 at 0.3432 0.0000 0.5825
O ×2 at 0.3970 0.0000 0.1326
O ×2 at 0.0573 0.5000 0.3006
O ×2 at 0.4579 0.5000 0.2061
O ×2 at 0.1493 0.5000 0.4071
Volume 326.0 Å³ per formula unit, formation energy -5002 kJ/mol

### MnZn13
Space group C2/m (No. 12), 28 atoms in the conventional cell
Cell: a = 10.819 Å, b = 7.546 Å, c = 5.132 Å, β = 101.04 °
Mn ×2 at 0.0000 0.0000 0.0000
Zn ×8 at 0.9227 0.7016 0.1798
Zn ×8 at 0.6756 0.6806 0.3042
Zn ×4 at 0.8861 0.5000 0.5652
Zn ×4 at 0.7211 0.5000 0.8675
Zn ×2 at 0.0000 0.0000 0.5000
Volume 205.6 Å³ per formula unit, formation energy -26 kJ/mol

# Relaxed crystal structure

### Pd5Sn7
Space group C2 (No. 5), 24 atoms in the conventional cell
Cell: a = 12.958 Å, b = 4.317 Å, c = 9.474 Å, β = 111.28 °
Sn ×4; neighbours 4 Pd at 2.71–2.74 Å, 6 Sn at 3.09–3.26 Å
Sn ×4; neighbours 5 Pd at 2.74–2.80 Å, 5 Sn at 3.17–3.30 Å
Sn ×4; neighbours 6 Pd at 2.69–2.79 Å, 4 Sn at 3.23–3.39 Å
Sn ×2; neighbours 4 Pd at 2.76–2.86 Å, 4 Sn at 3.09–3.37 Å
Pd ×4; neighbours 7 Sn at 2.71–2.86 Å, 2 Pd at 2.91–2.97 Å
Pd ×4; neighbours 7 Sn at 2.69–2.80 Å, 2 Pd at 2.86–2.97 Å
Pd ×2; neighbours 6 Sn at 2.71–2.78 Å, 4 Pd at 2.86–2.91 Å
Volume 246.9 Å³ per formula unit, formation energy -547 kJ/mol